Crystal structures (computed, machine-learned potential, ±0.03 eV per atom)

### Li2AgF4
Space group C2/m (No. 12), 14 atoms in the conventional cell
Cell: a = 6.067 Å, b = 8.602 Å, c = 3.216 Å, β = 97.77 °
Li ×4 at 0.5000 0.3465 0.5000
Ag ×2 at 0.5000 0.0000 0.0000
F ×4 at 0.5000 0.2400 0.0000
F ×4 at 0.7766 0.0000 0.4608
Volume 83.1 Å³ per formula unit, formation energy -15.98 eV per formula unit

### LiAgF4
Space group P2_1/c (No. 14), 24 atoms in the conventional cell
Cell: a = 5.265 Å, b = 7.746 Å, c = 7.699 Å, β = 106.27 °
Li ×4 at 0.4083 0.7564 0.8314
Ag ×2 at 0.0000 0.5000 0.0000
Ag ×2 at 0.0000 0.0000 0.0000
F ×4 at 0.7118 0.1587 0.9440
F ×4 at 0.7516 0.4574 0.1322
F ×4 at 0.7440 0.4670 0.7734
F ×4 at 0.7706 0.8052 0.9396
Volume 75.4 Å³ per formula unit, formation energy -10.26 eV per formula unit

### Li2AgF6
Space group P4_2/mnm (No. 136), 18 atoms in the conventional cell
Cell: a = 4.751 Å, c = 8.813 Å
Li ×4 at 0.0000 0.0000 0.3456
Ag ×2 at 0.0000 0.0000 0.0000
F ×8 at 0.1885 0.8115 0.1617
F ×4 at 0.1956 0.8044 0.5000
Volume 99.5 Å³ per formula unit, formation energy -16.05 eV per formula unit
Same arrangement of atoms: Li2MnF6, Li2GeF6